Mixtures of solids and their lowest-energy products at 0 K (computed)

DyCl3 + SnCl2: no products of lower energy found
XeF2 + Co ⟶ Xe + CoF2   -125 ± 1.8 kcal/mol
GdCl3 + Mo: no products of lower energy found

2 FeF3 + Sn ⟶ 2 FeF2 + SnF2
Formation energies (kcal/mol): FeF3 -238.2; Sn 0.0; FeF2 -170.7; SnF2 -163.1.
ΔE = 2×(-170.7) + 1×(-163.1) − 2×(-238.2) − 1×(0.0) ≈ -28 ± 4 kcal/mol

Dy2Te3 + Ru: no products of lower energy found

Dy2Te3 + 3 Sr ⟶ 2 Dy + 3 SrTe
Formation energies (kcal/mol): Dy2Te3 -190.6; Sr 0.0; Dy 0.0; SrTe -93.2.
ΔE = 2×(0.0) + 3×(-93.2) − 1×(-190.6) − 3×(0.0) ≈ -89 ± 7 kcal/mol

GdN + Sr3N2: no products of lower energy found

PCl3 + BCl3: no products of lower energy found

LiF + Al: no products of lower energy found

BeO + MoO2: no products of lower energy found

MnSe + La2Se3: no products of lower energy found